# Relaxed crystal structures (calculated, ±5 kJ/mol per atom)

IrP2ClF6
Space group P2_1/c (No. 14), 80 atoms in the conventional cell
Cell: a = 10.242 Å, b = 10.061 Å, c = 14.688 Å, β = 121.74 °
P ×4 at 0.7527 0.9017 0.7330; neighbours 3 F at 1.53 Å, 1 Ir at 2.13 Å
P ×4 at 0.2301 0.6392 0.2470; neighbours 3 F at 1.54 Å, 1 Ir at 2.13 Å
P ×4 at 0.7613 0.8981 0.9497; neighbours 3 F at 1.54 Å, 1 Ir at 2.13 Å
P ×4 at 0.2472 0.6430 0.0422; neighbours 3 F at 1.54 Å, 1 Ir at 2.13 Å
Ir ×4 at 0.6263 0.2738 0.8014; neighbours 2 P at 2.13 Å, 2 Cl at 2.41 Å
Ir ×4 at 0.3743 0.0130 0.2043; neighbours 2 P at 2.13 Å, 2 Cl at 2.41 Å
Cl ×4 at 0.4968 0.3654 0.1442; neighbours 2 Ir at 2.41 Å
Cl ×4 at 0.4963 0.3745 0.3583; neighbours 2 Ir at 2.41 Å
F ×4 at 0.6649 0.3882 0.0139; neighbours 1 P at 1.54 Å
F ×4 at 0.2967 0.8802 0.8676; neighbours 1 P at 1.54 Å
F ×4 at 0.8478 0.7666 0.9668; neighbours 1 P at 1.54 Å
F ×4 at 0.1203 0.7697 0.4535; neighbours 1 P at 1.54 Å
F ×4 at 0.0845 0.7176 0.2203; neighbours 1 P at 1.55 Å
F ×4 at 0.1543 0.9972 0.7053; neighbours 1 P at 1.54 Å
F ×4 at 0.8967 0.5192 0.5368; neighbours 1 P at 1.54 Å
F ×4 at 0.1183 0.4872 0.7618; neighbours 1 P at 1.54 Å
F ×4 at 0.8422 0.7716 0.7772; neighbours 1 P at 1.53 Å
F ×4 at 0.6830 0.6318 0.5126; neighbours 1 P at 1.54 Å
F ×4 at 0.6657 0.6295 0.1125; neighbours 1 P at 1.54 Å
F ×4 at 0.8452 0.4864 0.9819; neighbours 1 P at 1.54 Å
Volume 160.9 Å³ per formula unit, formation energy -2092 kJ/mol

KFePO4
Space group P2_1/c (No. 14), 56 atoms in the conventional cell
Cell: a = 9.540 Å, b = 8.628 Å, c = 10.971 Å, β = 116.48 °
K ×4 at 0.9691 0.9943 0.1574; neighbours 8 O at 2.65–3.15 Å
K ×4 at 0.5650 0.4730 0.3286; neighbours 7 O at 2.64–3.21 Å
Fe ×4 at 0.8510 0.1252 0.4389; neighbours 5 O at 1.95–2.41 Å
Fe ×4 at 0.6501 0.6539 0.0419; neighbours 4 O at 1.96–2.03 Å
P ×4 at 0.1955 0.1891 0.6507; neighbours 4 O at 1.50–1.57 Å
P ×4 at 0.2998 0.7176 0.8712; neighbours 4 O at 1.53 Å
O ×4 at 0.1813 0.7884 0.7362; neighbours 1 P at 1.53 Å, 1 Fe at 1.95 Å, 2 K at 2.90–3.04 Å
O ×4 at 0.7132 0.5738 0.8993; neighbours 1 P at 1.57 Å, 2 Fe at 2.03–2.09 Å, 1 K at 2.75 Å
O ×4 at 0.0404 0.3987 0.1166; neighbours 1 P at 1.55 Å, 2 Fe at 1.99–2.41 Å, 1 K at 2.65 Å
O ×4 at 0.8309 0.8420 0.9220; neighbours 1 P at 1.50 Å, 3 K at 2.66–2.81 Å
O ×4 at 0.2894 0.9599 0.3545; neighbours 1 P at 1.54 Å, 1 Fe at 1.96 Å, 2 K at 2.87–2.91 Å
O ×4 at 0.4671 0.7700 0.9035; neighbours 1 P at 1.54 Å, 1 Fe at 2.00 Å, 2 K at 2.67–3.21 Å
O ×4 at 0.7113 0.6998 0.6941; neighbours 1 P at 1.53 Å, 1 Fe at 1.96 Å, 2 K at 2.94–3.15 Å
O ×4 at 0.2588 0.7294 0.4849; neighbours 1 P at 1.53 Å, 1 Fe at 2.04 Å, 2 K at 2.64–2.87 Å
Volume 101.0 Å³ per formula unit, formation energy -1574 kJ/mol

BaCu2As2
Space group C2/m (No. 12), 10 atoms in the conventional cell
Cell: a = 11.189 Å, b = 4.347 Å, c = 4.399 Å, β = 112.67 °
Ba ×2 at 0.0000 0.0000 0.0000; neighbours 8 Cu at 3.24–3.53 Å, 10 As at 3.28–3.82 Å, 4 Ba at 4.35–4.40 Å
Cu ×4 at 0.2485 0.0000 0.7947; neighbours 4 As at 2.50–2.55 Å, 2 Cu at 2.82 Å, 4 Ba at 3.24–3.53 Å
As ×4 at 0.3692 0.0000 0.4067; neighbours 4 Cu at 2.50–2.55 Å, 1 As at 2.72 Å, 5 Ba at 3.28–3.82 Å
Volume 98.7 Å³ per formula unit, formation energy -314 kJ/mol

CuZr3F6
Space group P1 (No. 1), 10 atoms in the conventional cell
Cell: a = 5.394 Å, b = 5.413 Å, c = 5.519 Å, α = 76.53 °, β = 78.95 °, γ = 89.58 °
Zr ×1 at 0.8787 0.4955 0.9985; neighbours 4 F at 2.06–2.13 Å
Zr ×1 at 0.0051 0.0095 0.4625; neighbours 4 F at 2.06–2.12 Å
Zr ×1 at 0.4898 0.0007 0.9985; neighbours 4 F at 2.08–2.11 Å
Cu ×1 at 0.0061 0.0058 0.0051
F ×1 at 0.5258 0.6187 0.1684; neighbours 2 Zr at 2.09–2.13 Å
F ×1 at 0.5878 0.3809 0.8321; neighbours 2 Zr at 2.08–2.13 Å
F ×1 at 0.0817 0.6330 0.6349; neighbours 2 Zr at 2.06–2.11 Å
F ×1 at 0.9002 0.3826 0.3804; neighbours 2 Zr at 2.06–2.08 Å
F ×1 at 0.6369 0.8803 0.6658; neighbours 2 Zr at 2.10–2.12 Å
F ×1 at 0.3878 0.0932 0.3537; neighbours 2 Zr at 2.06–2.11 Å
Volume 153.7 Å³ per formula unit, formation energy -2526 kJ/mol

---

# Relaxed crystal structures (±0.05 eV per atom)

Ca2NiOsO6
Space group P2_1/c (No. 14), 20 atoms in the conventional cell
Cell: a = 5.339 Å, b = 5.528 Å, c = 9.247 Å, β = 124.85 °
Ca ×4 at 0.7336 0.9426 0.7483; neighbours 9 O at 2.31–3.12 Å
Ni ×2 at 0.5000 0.0000 0.0000; neighbours 6 O at 2.02–2.06 Å
Os ×2 at 0.0000 0.0000 0.5000; neighbours 6 O at 1.91–1.93 Å
O ×4 at 0.2376 0.7121 0.5483; neighbours 1 Os at 1.92 Å, 1 Ni at 2.06 Å, 3 Ca at 2.33–2.67 Å
O ×4 at 0.6625 0.8049 0.4540; neighbours 1 Os at 1.93 Å, 1 Ni at 2.05 Å, 3 Ca at 2.32–2.64 Å
O ×4 at 0.8491 0.5266 0.7574; neighbours 1 Os at 1.91 Å, 1 Ni at 2.02 Å, 3 Ca at 2.31–3.12 Å
Volume 112.0 Å³ per formula unit, formation energy -20.60 eV per formula unit

WSCl4
Space group P-1 (No. 2), 12 atoms in the conventional cell
Cell: a = 6.004 Å, b = 7.050 Å, c = 7.648 Å, α = 102.39 °, β = 97.63 °, γ = 104.06 °
W ×2 at 0.1431 0.7532 0.2187; neighbours 1 S at 2.09 Å, 5 Cl at 2.27–2.92 Å
S ×2 at 0.3872 0.0374 0.2920; neighbours 1 W at 2.09 Å
Cl ×2 at 0.8176 0.8320 0.1015; neighbours 1 W at 2.28 Å
Cl ×2 at 0.0016 0.7404 0.4786; neighbours 1 W at 2.27 Å
Cl ×2 at 0.1898 0.6478 0.9128; neighbours 2 W at 2.37–2.92 Å
Cl ×2 at 0.3758 0.5573 0.2909; neighbours 1 W at 2.29 Å
Volume 150.4 Å³ per formula unit, formation energy -5.17 eV per formula unit

LuMnRh2
Space group Fm-3m (No. 225), 16 atoms in the conventional cell
Cell: a = 6.368 Å
Lu ×4 at 0.5000 0.0000 0.0000; neighbours 8 Rh at 2.76 Å, 6 Mn at 3.18 Å, 12 Lu at 4.50 Å
Mn ×4 at 0.0000 0.0000 0.0000; neighbours 8 Rh at 2.76 Å, 6 Lu at 3.18 Å
Rh ×8 at 0.7500 0.7500 0.2500; neighbours 4 Mn at 2.76 Å, 4 Lu at 2.76 Å, 6 Rh at 3.18 Å
Volume 64.6 Å³ per formula unit, formation energy -2.70 eV per formula unit